## Crystal structures (calculated, machine-learned potential, ±0.05 eV per atom)

### YbCdIn
Space group P-3m1 (No. 164), 6 atoms in the conventional cell
Cell: a = 4.876 Å, c = 7.466 Å
Yb ×2 at 0.0000 0.0000 0.2580
Cd ×2 at 0.3333 0.6667 0.4769
In ×2 at 0.6667 0.3333 0.9589
Volume 76.9 Å³ per formula unit, formation energy -1.25 eV per formula unit

### IrCd3
Space group Pm-3m (No. 221), 4 atoms in the conventional cell
Cell: a = 4.128 Å
Cd ×3 at 0.0000 0.5000 0.5000
Ir ×1 at 0.0000 0.0000 0.0000
Volume 70.4 Å³ per formula unit, formation energy 0.14 eV per formula unit

### La2IrCd
Space group Pmm2 (No. 25), 4 atoms in the conventional cell
Cell: a = 3.822 Å, b = 5.040 Å, c = 5.332 Å
La ×1 at 0.0000 0.5000 0.1301
La ×1 at 0.0000 0.0000 0.5974
Cd ×1 at 0.5000 0.0000 0.0710
Ir ×1 at 0.5000 0.5000 0.7015
Volume 102.7 Å³ per formula unit, formation energy -1.30 eV per formula unit

### Na3Cd2IrO6
Space group C2/m (No. 12), 24 atoms in the conventional cell
Cell: a = 5.633 Å, b = 9.759 Å, c = 5.657 Å, β = 110.00 °
Na ×2 at 0.5000 0.0000 0.5000
Na ×4 at 0.5000 0.6681 0.5000
Cd ×4 at 0.5000 0.8317 0.0000
Ir ×2 at 0.5000 0.5000 0.0000
O ×4 at 0.7172 0.5000 0.7939
O ×8 at 0.7819 0.8533 0.7828
Volume 146.1 Å³ per formula unit, formation energy -16.65 eV per formula unit

### Nd4IrCd
Space group F-43m (No. 216), 96 atoms in the conventional cell
Cell: a = 13.844 Å
Nd ×16 at 0.0986 0.5986 0.5986
Nd ×24 at 0.9405 0.7500 0.7500
Nd ×24 at 0.8118 0.0000 0.5000
Cd ×16 at 0.8289 0.8289 0.3289
Ir ×16 at 0.8910 0.3910 0.3910
Volume 165.8 Å³ per formula unit, formation energy -2.68 eV per formula unit

### CdIrO3
Space group Pm-3m (No. 221), 5 atoms in the conventional cell
Cell: a = 3.885 Å
Cd ×1 at 0.5000 0.5000 0.5000
Ir ×1 at 0.0000 0.0000 0.0000
O ×3 at 0.0000 0.0000 0.5000
Volume 58.6 Å³ per formula unit, formation energy -2.74 eV per formula unit

### Pr4IrCd
Space group F-43m (No. 216), 96 atoms in the conventional cell
Cell: a = 13.918 Å
Pr ×16 at 0.8487 0.8487 0.8487
Pr ×24 at 0.6905 0.0000 0.0000
Pr ×24 at 0.0616 0.7500 0.7500
Cd ×16 at 0.5787 0.5787 0.0787
Ir ×16 at 0.1410 0.6410 0.1410
Volume 168.5 Å³ per formula unit, formation energy -2.62 eV per formula unit

### Sm23Ir7Cd4
Space group P6_3mc (No. 186), 68 atoms in the conventional cell
Cell: a = 9.789 Å, c = 21.985 Å
Sm ×6 at 0.2063 0.4126 0.7203
Sm ×6 at 0.7938 0.5876 0.9462
Sm ×6 at 0.2077 0.4154 0.9917
Sm ×6 at 0.8724 0.7449 0.6381
Sm ×6 at 0.4587 0.9174 0.8553
Sm ×2 at 0.0000 0.0000 0.9959
Sm ×6 at 0.4599 0.9198 0.5847
Sm ×6 at 0.7980 0.5959 0.7826
Sm ×2 at 0.6667 0.3333 0.6440
Cd ×2 at 0.0000 0.0000 0.7517
Cd ×6 at 0.1066 0.2132 0.8627
Ir ×6 at 0.5204 0.0407 0.7089
Ir ×2 at 0.6667 0.3333 0.8638
Ir ×6 at 0.1436 0.2872 0.5633
Volume 912.1 Å³ per formula unit, formation energy -16.70 eV per formula unit